# Li4Co5Fe3O16 polymorphs (computed, from a machine-learned potential, ±18 kJ/mol)

1) P2/m, 264.7 Å³ per formula unit, energy above the lowest 13.1 kJ/mol
   Li: 6 O at 2.05–2.18 Å
   Fe: 6 O at 1.86–2.09 Å
   Co: 6 O at 1.86–1.91 Å
   O: 0 to 3 Fe at 1.86–2.09 Å, 1 to 2 Li at 2.05–2.18 Å, 0 to 3 Co at 1.86–1.91 Å

2) Cm, 244.1 Å³ per formula unit, energy above the lowest 0.0 kJ/mol
   Li: 4 O at 1.71–1.91 Å
   Fe: 6 O at 1.83–1.91 Å
   Co: 6 O at 1.86–1.97 Å
   O: 1 Li at 1.71–1.91 Å, 0 to 2 Fe at 1.83–1.91 Å, 1 to 3 Co at 1.86–1.97 Å